Mixtures of solids and their lowest-energy products at 0 K (computed, from a machine-learned potential)

CaSe + As2Se3: no products of lower energy found
TiBr4 + HgBr2: no products of lower energy found
Dy2Se3 + Sc2Se3: no products of lower energy found

* * *

MgO + CuO: no products of lower energy found
BaSe + WSe2: no products of lower energy found

* * *

SiTe2 + Pu = Si + PuTe2
Formation energies (kcal/mol): SiTe2 1.77; Pu 0.00; Si 0.00; PuTe2 -88.69.
ΔE = 1×(0.00) + 1×(-88.69) − 1×(1.77) − 1×(0.00) ≈ -90 ± 4 kcal/mol

3 PdF4 + 4 Nd = 3 Pd + 4 NdF3
Formation energies (kcal/mol): PdF4 -130.8; Nd 0.0; Pd 0.0; NdF3 -406.1.
ΔE = 3×(0.0) + 4×(-406.1) − 3×(-130.8) − 4×(0.0) ≈ -1232 ± 9 kcal/mol

ScCl3 + Th: no products of lower energy found

LaBr3 + CoBr2: no products of lower energy found

* * *

ThI4 + EuI2: no products of lower energy found
Ta3N5 + Ge3N4: no products of lower energy found
2 UO3 + Mo -> MoO2 + 2 UO2   −2.93 ± 0.18 eV
Ce2S3 + As2S3 -> 2 AsS + 2 CeS2   −0.15 ± 0.2 eV
2 LaN + 3 Be -> 2 La + Be3N2   −0.59 ± 0.6 eV
5 Rb2Te + 5 CrTe3 -> 3 Rb2Te3 + 3 RbTe + RbCr5Te8   −3.27 ± 1.1 eV